# Crystal structures (computed, ±0.03 eV per atom)

Li3Fe5O12
Space group P1 (No. 1), 40 atoms in the conventional cell
Cell: a = 4.905 Å, b = 4.905 Å, c = 19.353 Å, α = 89.15 °, β = 86.54 °, γ = 60.18 °
Li ×1 at 0.6384 0.2001 0.5055; neighbours 6 O at 2.06–2.36 Å
Li ×1 at 0.6044 0.5178 0.6248; neighbours 6 O at 2.02–2.11 Å
Li ×1 at 0.8790 0.2217 0.7437; neighbours 6 O at 2.03–2.44 Å
Li ×1 at 0.4886 0.4669 0.0060; neighbours 6 O at 2.07–2.45 Å
Li ×1 at 0.1435 0.4897 0.1252; neighbours 6 O at 2.02–2.10 Å
Li ×1 at 0.4212 0.1985 0.2441; neighbours 6 O at 2.05–2.45 Å
Fe ×1 at 0.5261 0.1724 0.8742; neighbours 6 O at 1.85–1.90 Å
Fe ×1 at 0.8603 0.5102 0.8761; neighbours 6 O at 1.85–1.91 Å
Fe ×1 at 0.1932 0.8414 0.8747; neighbours 6 O at 1.97–2.04 Å
Fe ×1 at 0.2779 0.1718 0.6247; neighbours 6 O at 1.83–1.88 Å
Fe ×1 at 0.9463 0.8340 0.6247; neighbours 6 O at 1.84–1.88 Å
Fe ×1 at 0.0446 0.1615 0.3747; neighbours 6 O at 1.97–2.04 Å
Fe ×1 at 0.3762 0.4979 0.3756; neighbours 6 O at 1.86–1.90 Å
Fe ×1 at 0.7120 0.8260 0.3751; neighbours 6 O at 1.85–1.92 Å
Fe ×1 at 0.8279 0.1475 0.1251; neighbours 6 O at 1.84–1.88 Å
Fe ×1 at 0.4897 0.8162 0.1251; neighbours 6 O at 1.84–1.88 Å
O ×1 at 0.1962 0.1915 0.8236; neighbours 3 Fe at 1.86–1.97 Å, 1 Li at 2.21 Å
O ×1 at 0.5301 0.8391 0.9262; neighbours 3 Fe at 1.85–1.98 Å, 1 Li at 2.45 Å
O ×1 at 0.1903 0.4924 0.9269; neighbours 3 Fe at 1.87–1.98 Å, 1 Li at 2.14 Å
O ×1 at 0.6266 0.8716 0.5721; neighbours 2 Fe at 1.85 Å, 2 Li at 2.05–2.07 Å
O ×1 at 0.6988 0.1588 0.3228; neighbours 3 Fe at 1.88–2.03 Å, 1 Li at 2.05 Å
O ×1 at 0.6042 0.1391 0.6764; neighbours 2 Fe at 1.84–1.88 Å, 2 Li at 2.10 Å
O ×1 at 0.9597 0.5005 0.6759; neighbours 2 Fe at 1.84–1.87 Å, 2 Li at 2.02–2.04 Å
O ×1 at 0.0210 0.8220 0.4264; neighbours 3 Fe at 1.85–1.98 Å, 1 Li at 2.36 Å
O ×1 at 0.6787 0.5071 0.4272; neighbours 3 Fe at 1.86–1.98 Å, 1 Li at 2.19 Å
O ×1 at 0.5678 0.4795 0.8224; neighbours 3 Fe at 1.89–2.03 Å, 1 Li at 2.03 Å
O ×1 at 0.8557 0.8439 0.8238; neighbours 3 Fe at 1.85–1.97 Å, 1 Li at 2.44 Å
O ×1 at 0.1789 0.8339 0.0736; neighbours 2 Fe at 1.84–1.88 Å, 2 Li at 2.02–2.09 Å
O ×1 at 0.2709 0.4926 0.5736; neighbours 2 Fe at 1.83–1.88 Å, 2 Li at 2.02–2.06 Å
O ×1 at 0.1508 0.1238 0.1765; neighbours 2 Fe at 1.84–1.88 Å, 2 Li at 2.02–2.08 Å
O ×1 at 0.9887 0.1302 0.5727; neighbours 2 Fe at 1.84–1.88 Å, 2 Li at 2.11 Å
O ×1 at 0.8182 0.2035 0.9275; neighbours 3 Fe at 1.88–2.04 Å, 1 Li at 2.07 Å
O ×1 at 0.5120 0.4798 0.1768; neighbours 2 Fe at 1.85–1.88 Å, 2 Li at 2.07–2.10 Å
O ×1 at 0.2232 0.8809 0.6777; neighbours 2 Fe at 1.85 Å, 2 Li at 2.06 Å
O ×1 at 0.0695 0.5000 0.3232; neighbours 3 Fe at 1.86–1.97 Å, 1 Li at 2.17 Å
O ×1 at 0.4118 0.8122 0.3241; neighbours 3 Fe at 1.85–1.98 Å, 1 Li at 2.45 Å
O ×1 at 0.8000 0.4783 0.0725; neighbours 2 Fe at 1.85 Å, 2 Li at 2.05–2.08 Å
O ×1 at 0.5408 0.1161 0.0734; neighbours 2 Fe at 1.84–1.88 Å, 2 Li at 2.07–2.10 Å
O ×1 at 0.3888 0.1655 0.4276; neighbours 3 Fe at 1.88–2.04 Å, 1 Li at 2.06 Å
O ×1 at 0.7706 0.8595 0.1778; neighbours 2 Fe at 1.85 Å, 2 Li at 2.05–2.08 Å
Volume 201.5 Å³ per formula unit, formation energy -28.86 eV per formula unit

Li8Fe2O9
Space group P-1 (No. 2), 76 atoms in the conventional cell
Cell: a = 5.602 Å, b = 8.424 Å, c = 14.456 Å, α = 87.14 °, β = 79.12 °, γ = 70.90 °
Li ×2 at 0.8881 0.8779 0.0390; neighbours 5 O at 1.94–2.18 Å
Li ×2 at 0.1671 0.3761 0.0490; neighbours 6 O at 1.95–2.11 Å
Li ×2 at 0.6655 0.3726 0.0464; neighbours 6 O at 1.98–2.13 Å
Li ×2 at 0.4381 0.8745 0.0423; neighbours 5 O at 1.95–2.03 Å
Li ×2 at 0.2554 0.5935 0.1537; neighbours 5 O at 1.95–2.08 Å
Li ×2 at 0.9748 0.1502 0.1521; neighbours 5 O at 1.94–2.03 Å
Li ×2 at 0.5931 0.3718 0.2417; neighbours 5 O at 1.92–2.02 Å
Li ×2 at 0.0513 0.3719 0.2425; neighbours 5 O at 1.93–2.02 Å
Li ×2 at 0.7887 0.8794 0.2575; neighbours 5 O at 1.93–2.02 Å
Li ×2 at 0.3301 0.8794 0.2578; neighbours 5 O at 1.92–2.03 Å
Li ×2 at 0.1242 0.6573 0.3443; neighbours 5 O at 1.95–2.08 Å
Li ×2 at 0.4035 0.1014 0.3492; neighbours 5 O at 1.96–2.03 Å
Li ×2 at 0.4851 0.3717 0.4572; neighbours 5 O at 1.94–2.08 Å
Li ×2 at 0.7199 0.8750 0.4509; neighbours 6 O at 1.96–2.24 Å
Li ×2 at 0.9310 0.3771 0.4636; neighbours 5 O at 1.95–2.10 Å
Li ×2 at 0.7897 0.1231 0.5487; neighbours 6 O at 1.97–2.12 Å
Fe ×2 at 0.4909 0.1253 0.1499; neighbours 6 O at 1.78–2.01 Å
Fe ×2 at 0.7428 0.6258 0.1450; neighbours 6 O at 1.76–2.02 Å
Fe ×2 at 0.8919 0.1265 0.3518; neighbours 6 O at 1.78–2.03 Å
Fe ×2 at 0.6386 0.6252 0.3537; neighbours 6 O at 1.76–2.03 Å
O ×2 at 0.7683 0.1187 0.0602; neighbours 1 Fe at 1.81 Å, 5 Li at 1.94–2.18 Å
O ×2 at 0.2977 0.1177 0.0656; neighbours 1 Fe at 1.79 Å, 5 Li at 1.94–2.07 Å
O ×2 at 0.0163 0.6391 0.0634; neighbours 1 Fe at 1.78 Å, 5 Li at 1.94–2.13 Å
O ×2 at 0.5408 0.6327 0.0621; neighbours 1 Fe at 1.78 Å, 5 Li at 1.95–2.13 Å
O ×2 at 0.3778 0.3483 0.1544; neighbours 1 Fe at 1.78 Å, 5 Li at 1.95–2.08 Å
O ×2 at 0.8554 0.4041 0.1429; neighbours 1 Fe at 1.76 Å, 5 Li at 1.92–2.03 Å
O ×2 at 0.6104 0.8791 0.1530; neighbours 2 Fe at 1.96–2.02 Å, 4 Li at 1.96–2.04 Å
O ×2 at 0.6899 0.1251 0.2489; neighbours 4 Li at 1.96–2.00 Å, 2 Fe at 1.97–2.03 Å
O ×2 at 0.1908 0.1262 0.2513; neighbours 4 Li at 1.97–2.01 Å, 2 Fe at 2.00 Å
O ×2 at 0.9176 0.6256 0.2509; neighbours 2 Fe at 1.94–1.97 Å, 4 Li at 2.02–2.08 Å
O ×2 at 0.4655 0.6250 0.2491; neighbours 2 Fe at 1.94 Å, 4 Li at 2.02–2.08 Å
O ×2 at 0.0051 0.9031 0.3454; neighbours 1 Fe at 1.78 Å, 5 Li at 1.96–2.06 Å
O ×2 at 0.7706 0.3706 0.3472; neighbours 2 Fe at 1.95–2.03 Å, 4 Li at 1.97–2.06 Å
O ×2 at 0.5268 0.8468 0.3569; neighbours 1 Fe at 1.76 Å, 5 Li at 1.92–2.03 Å
O ×2 at 0.6133 0.1296 0.4372; neighbours 1 Fe at 1.79 Å, 5 Li at 1.94–2.24 Å
O ×2 at 0.3607 0.6123 0.4331; neighbours 1 Fe at 1.78 Å, 5 Li at 1.95–2.12 Å
O ×2 at 0.0761 0.1347 0.4392; neighbours 1 Fe at 1.79 Å, 5 Li at 1.96–2.11 Å
O ×2 at 0.8351 0.6171 0.4399; neighbours 1 Fe at 1.80 Å, 5 Li at 1.95–2.10 Å
Volume 158.3 Å³ per formula unit, formation energy -35.06 eV per formula unit

Li4Fe2O5
Space group P2_1/c (No. 14), 44 atoms in the conventional cell
Cell: a = 8.375 Å, b = 5.118 Å, c = 10.908 Å, β = 108.74 °
Li ×4 at 0.1163 0.1286 0.4925; neighbours 4 O at 1.93–2.00 Å
Li ×4 at 0.4989 0.3292 0.0886; neighbours 4 O at 1.93–2.01 Å
Li ×4 at 0.9845 0.4897 0.3789; neighbours 4 O at 1.88–2.27 Å
Li ×4 at 0.8837 0.3401 0.1740; neighbours 4 O at 1.93–2.01 Å
Fe ×4 at 0.3093 0.6646 0.6147; neighbours 4 O at 1.86–1.89 Å
Fe ×4 at 0.7076 0.8377 0.2124; neighbours 4 O at 1.85–1.90 Å
O ×4 at 0.2959 0.2969 0.6262; neighbours 2 Fe at 1.89 Å, 2 Li at 1.93–1.98 Å
O ×4 at 0.6986 0.2054 0.2247; neighbours 2 Fe at 1.89 Å, 2 Li at 1.93–1.95 Å
O ×4 at 0.4933 0.2788 0.9118; neighbours 2 Fe at 1.86–1.89 Å, 2 Li at 1.93–2.01 Å
O ×4 at 0.9041 0.7163 0.1904; neighbours 1 Fe at 1.85 Å, 5 Li at 1.94–2.27 Å
O ×4 at 0.1025 0.7501 0.4944; neighbours 1 Fe at 1.86 Å, 5 Li at 1.88–2.14 Å
Volume 110.7 Å³ per formula unit, formation energy -21.66 eV per formula unit

Li5FeO4
Space group Pnnm (No. 58), 40 atoms in the conventional cell
Cell: a = 6.575 Å, b = 7.692 Å, c = 7.179 Å
Li ×4 at 0.0000 0.5000 0.6823; neighbours 4 O at 1.92–2.06 Å
Li ×4 at 0.6897 0.5179 0.5000; neighbours 4 O at 1.94–2.13 Å
Li ×8 at 0.5206 0.3466 0.7600; neighbours 4 O at 1.90–2.04 Å
Li ×4 at 0.7709 0.3349 0.0000; neighbours 4 O at 1.92–2.06 Å
Fe ×4 at 0.2487 0.3380 0.0000; neighbours 4 O at 1.87–1.91 Å
O ×8 at 0.2649 0.4869 0.7941; neighbours 1 Fe at 1.87 Å, 5 Li at 1.92–2.13 Å
O ×4 at 0.9951 0.2934 0.5000; neighbours 1 Fe at 1.91 Å, 5 Li at 2.04–2.06 Å
O ×4 at 0.0154 0.1993 0.0000; neighbours 1 Fe at 1.87 Å, 5 Li at 1.90–2.03 Å
Volume 90.8 Å³ per formula unit, formation energy -20.20 eV per formula unit

LiFeO2
Space group P4/mmm (No. 123), 4 atoms in the conventional cell
Cell: a = 2.953 Å, c = 3.860 Å
Li ×1 at 0.5000 0.5000 0.0000; neighbours 6 O at 1.93–2.09 Å
Fe ×1 at 0.0000 0.0000 0.5000; neighbours 6 O at 1.93–2.09 Å
O ×1 at 0.5000 0.5000 0.5000; neighbours 2 Li at 1.93 Å, 4 Fe at 2.09 Å
O ×1 at 0.0000 0.0000 0.0000; neighbours 2 Fe at 1.93 Å, 4 Li at 2.09 Å
Volume 33.7 Å³ per formula unit, formation energy -7.58 eV per formula unit

LiFeO2
Space group P6_3mc (No. 186), 8 atoms in the conventional cell
Cell: a = 2.916 Å, c = 9.851 Å
Li ×2 at 0.6667 0.3333 0.7396; neighbours 6 O at 2.09–2.23 Å
Fe ×2 at 0.6667 0.3333 0.9998; neighbours 6 O at 2.02 Å
O ×2 at 0.6667 0.3333 0.3873; neighbours 3 Fe at 2.02 Å, 3 Li at 2.23 Å
O ×2 at 0.0000 0.0000 0.6145; neighbours 3 Fe at 2.03 Å, 3 Li at 2.09 Å
Volume 36.3 Å³ per formula unit, formation energy -7.68 eV per formula unit